## K2XI4 in P2_1/m (No. 11): X = Mn, Fe, Co and Zn (calculated, machine-learned potential, ±0.7 kcal/mol per atom)

- K2MnI4: a 7.858 Å, b 8.076 Å, c 9.478 Å, β 107.9 °, volume per formula unit 286.1 Å³, formation energy from the elements -216 kcal/mol
- K2FeI4: a 7.799 Å, b 8.015 Å, c 9.413 Å, β 107.8 °, volume per formula unit 280.1 Å³, formation energy from the elements -182 kcal/mol
- K2CoI4: a 7.761 Å, b 7.950 Å, c 9.417 Å, β 107.9 °, volume per formula unit 276.5 Å³, formation energy from the elements -178 kcal/mol
- K2ZnI4: a 7.713 Å, b 7.999 Å, c 9.469 Å, β 108.2 °, volume per formula unit 277.5 Å³, formation energy from the elements -210 kcal/mol

---

## Mixtures of solids and their lowest-energy products at 0 K

KI + Ga: no products of lower energy found
WCl4 + SrCl2: no products of lower energy found
K2Te + Cr: no products of lower energy found
TiS2 + IrS2: no products of lower energy found
3 ThSe2 + 4 Er = Th + 4 ErSe + 2 ThSe   -456 ± 50 kJ/mol
UO3 + 2 Tm = U + Tm2O3   -658 ± 11 kJ/mol
19 Gd2Te3 + 19 SiTe2 = 11 Te + 38 GdTe2 + Si19Te8   -513 ± 150 kJ/mol
SrCl2 + CoCl2: no products of lower energy found

---

## Relaxed crystal structure

### KVI2O8
Space group P2_1/c (No. 14), 48 atoms in the conventional cell
Cell: a = 9.369 Å, b = 5.217 Å, c = 16.028 Å, β = 109.42 °
K ×4 at 0.5849 0.2215 0.4063
V ×4 at 0.2020 0.2232 0.1887
I ×4 at 0.0622 0.3184 0.9269
I ×4 at 0.7189 0.2259 0.1767
O ×4 at 0.4339 0.7599 0.9245
O ×4 at 0.7628 0.6747 0.4030
O ×4 at 0.3514 0.0444 0.7754
O ×4 at 0.2026 0.2989 0.8731
O ×4 at 0.9525 0.9341 0.8181
O ×4 at 0.6540 0.4679 0.2390
O ×4 at 0.1036 0.5638 0.1646
O ×4 at 0.8788 0.1211 0.5180
Volume 184.7 Å³ per formula unit, formation energy -336 kcal/mol